Crystal structures (computed, from a machine-learned potential, ±0.03 eV per atom)

Sr2ZrVO6
Space group Imma (No. 74), 80 atoms in the conventional cell
Cell: a = 7.934 Å, b = 8.008 Å, c = 15.863 Å
Sr ×8 at 0.7519 0.5000 0.0000; neighbours 12 O at 2.79–2.83 Å
Sr ×8 at 0.2500 0.4982 0.7500; neighbours 12 O at 2.78–2.84 Å
Zr ×4 at 0.5000 0.7500 0.8750; neighbours 6 O at 2.02–2.09 Å
Zr ×4 at 0.0000 0.2500 0.8761; neighbours 6 O at 2.02–2.13 Å
V ×4 at 0.5000 0.7500 0.6259; neighbours 6 O at 1.87–1.94 Å
V ×4 at 0.0000 0.2500 0.6254; neighbours 6 O at 1.84–1.96 Å
O ×8 at 0.5000 0.4949 0.8774; neighbours 1 V at 1.96 Å, 1 Zr at 2.04 Å, 4 Sr at 2.79–2.83 Å
O ×8 at 0.0000 0.9927 0.8726; neighbours 1 V at 1.94 Å, 1 Zr at 2.06 Å, 4 Sr at 2.78–2.82 Å
O ×8 at 0.7637 0.7500 0.8757; neighbours 1 V at 1.87 Å, 1 Zr at 2.09 Å, 4 Sr at 2.81–2.84 Å
O ×8 at 0.2563 0.2500 0.8736; neighbours 1 V at 1.93 Å, 1 Zr at 2.03 Å, 4 Sr at 2.79–2.83 Å
O ×4 at 0.5000 0.7500 0.0069; neighbours 1 V at 1.88 Å, 1 Zr at 2.09 Å, 4 Sr at 2.83 Å
O ×4 at 0.0000 0.2500 0.0036; neighbours 1 V at 1.94 Å, 1 Zr at 2.02 Å, 4 Sr at 2.81 Å
O ×4 at 0.0000 0.7500 0.7521; neighbours 1 V at 1.94 Å, 1 Zr at 2.02 Å, 4 Sr at 2.83 Å
O ×4 at 0.5000 0.2500 0.7584; neighbours 1 V at 1.84 Å, 1 Zr at 2.13 Å, 4 Sr at 2.81 Å
Volume 126.0 Å³ per formula unit, formation energy -32.94 eV per formula unit

Li2MnP2O7
Space group C2/c (No. 15), 48 atoms in the conventional cell
Cell: a = 15.306 Å, b = 4.870 Å, c = 8.776 Å, β = 113.57 °
Li ×8 at 0.1905 0.6340 0.0507; neighbours 4 O at 1.88–1.97 Å
Mn ×4 at 0.0000 0.5000 0.5000; neighbours 4 O at 2.05 Å
P ×8 at 0.1029 0.1164 0.8099; neighbours 4 O at 1.50–1.63 Å
O ×8 at 0.3936 0.7515 0.8440; neighbours 1 P at 1.52 Å, 1 Li at 1.94 Å, 1 Mn at 2.05 Å
O ×8 at 0.3959 0.1699 0.0635; neighbours 1 P at 1.52 Å, 1 Li at 1.97 Å, 1 Mn at 2.06 Å
O ×8 at 0.3236 0.6054 0.1211; neighbours 1 P at 1.50 Å, 2 Li at 1.88–1.92 Å
O ×4 at 0.5000 0.5394 0.2500; neighbours 2 P at 1.63 Å
Volume 149.9 Å³ per formula unit, formation energy -30.66 eV per formula unit